# Reactions of MnF2 with fluorides of the alkali metals (computed, from a machine-learned potential, ±5 kJ/mol)

element: Li, K, Rb, Cs
reaction: 2 LiF + MnF2 -> Li2MnF4, 2 KF + MnF2 -> K2MnF4, 2 RbF + MnF2 -> Rb2MnF4, 2 CsF + MnF2 -> Cs2MnF4
reaction energy per formula unit formed (kJ/mol): 23, −41, −64, −71
change in volume (%): 6.6, 0.0, −3.8, −6.9

---

# Reactions of RbF with fluorides of the 4d metals (±0.07 eV)

Y: reaction YF3 + 3 RbF = Rb3YF6; reaction energy per formula unit formed 0.18 eV. Ru: reaction RuF3 + 3 RbF = Rb3RuF6; reaction energy per formula unit formed -1.32 eV. Rh: reaction RhF3 + 3 RbF = Rb3RhF6; reaction energy per formula unit formed -1.47 eV.

---

# Reactions of NaF with fluorides of the lanthanides (±1 kcal/mol)

- La: reaction LaF3 + NaF ⟶ NaLaF4, energy per formula unit of product 1 kcal/mol, change in volume 5.7 %
- Pr: reaction PrF3 + NaF ⟶ NaPrF4, energy per formula unit of product −1 kcal/mol, change in volume 5.1 %
- Nd: reaction NdF3 + NaF ⟶ NaNdF4, energy per formula unit of product −2 kcal/mol, change in volume 4.8 %
- Sm: reaction SmF3 + NaF ⟶ NaSmF4, energy per formula unit of product −3 kcal/mol, change in volume 1.2 %
- Eu: reaction EuF3 + NaF ⟶ NaEuF4, energy per formula unit of product −3 kcal/mol, change in volume 1.0 %
- Ho: reaction HoF3 + NaF ⟶ NaHoF4, energy per formula unit of product −3 kcal/mol, change in volume 8.6 %
- Er: reaction ErF3 + NaF ⟶ NaErF4, energy per formula unit of product −3 kcal/mol, change in volume 8.5 %
- Yb: reaction YbF3 + NaF ⟶ NaYbF4, energy per formula unit of product −4 kcal/mol, change in volume 8.0 %

---

# Mixtures of solids and their lowest-energy products at 0 K

SiF4 + XeF2: no products of lower energy found
TlF + AsF3: no products of lower energy found

---

# Reactions of NaF with fluorides of the 4d metals (±0.07 eV)

| element | reaction | reaction energy per formula unit formed (eV) |
| --- | --- | --- |
| Zr | ZrF4 + 2 NaF -> Na2ZrF6 | −0.71 |
| Tc | TcF4 + 2 NaF -> Na2TcF6 | −1.85 |
| Pd | PdF4 + 2 NaF -> Na2PdF6 | −1.66 |

---

# Average K voltages between lowest structures, 0 K (±0.13 V)

composition without K	step	K per unit of it	voltage against K metal (V)
SbF5	SbF5 to K2SbF5	0 to 2	4.19
Sb2F7	Sb2F7 to KSb2F7	0 to 1	4.19
SnF3	SnF3 to KSnF3	0 to 1	3.29
TiF4	TiF4 to KTiF4	0 to 1	3.63
TiF6	K2TiF6 to K3TiF6	2 to 3	1.76
VF3	VF3 to KVF3	0 to 1	2.52

---

# Reactions of PbF4 with fluorides of the 3d metals (±6 kJ/mol)

{"element": "Ni", "reaction": "NiF2 + PbF4 -> NiPbF6", "reaction energy per formula unit formed (kJ/mol)": "-28"}
{"element": "Cu", "reaction": "CuF2 + PbF4 -> CuPbF6", "reaction energy per formula unit formed (kJ/mol)": "-19"}
{"element": "Zn", "reaction": "ZnF2 + PbF4 -> ZnPbF6", "reaction energy per formula unit formed (kJ/mol)": "-27"}

---

# Relaxed crystal structures (±0.03 eV per atom)

### K2ZrF6
Space group C2/c (No. 15), 36 atoms in the conventional cell
Cell: a = 6.509 Å, b = 11.313 Å, c = 6.898 Å, β = 90.66 °
K ×8 at 0.4770 0.1574 0.4971
Zr ×4 at 0.5000 0.4532 0.2500
F ×8 at 0.5395 0.4007 0.9545
F ×8 at 0.3086 0.3074 0.2209
F ×8 at 0.2090 0.4846 0.7875
Volume 127.0 Å³ per formula unit, formation energy -32.95 eV per formula unit

### KrF2
Space group I4/mmm (No. 139), 6 atoms in the conventional cell
Cell: a = 4.097 Å, c = 6.431 Å
Kr ×2 at 0.0000 0.0000 0.0000
F ×4 at 0.5000 0.5000 0.2069
Volume 54.0 Å³ per formula unit, formation energy 0.20 eV per formula unit